## Sr7QN6 in Pbcn (No. 60): Q = Si, Ge and Sn (calculated, from a machine-learned potential, ±5 kJ/mol per atom)

compound,a (Å),b (Å),c (Å),volume per formula unit (Å³),formation energy (kJ/mol)
Sr7SiN6,11.423,6.530,13.596,253.5,-1167
Sr7GeN6,11.492,6.557,13.781,259.6,-958
Sr7SnN6,11.691,6.632,14.035,272.1,-854